Crystal structures (computed, ±0.7 kcal/mol per atom)

### Cu3VTe3Se
Space group R3m (No. 160), 24 atoms in the conventional cell
Cell: a = 8.101 Å, c = 10.133 Å
V ×3 at 0.3333 0.6667 0.6685
Cu ×9 at 0.6604 0.8302 0.8364
Te ×9 at 0.4934 0.9868 0.2512
Se ×3 at 0.3333 0.6667 0.9020
Volume 192.0 Å³ per formula unit, formation energy −69 kcal/mol

### TlCuSe2
Space group I-42d (No. 122), 16 atoms in the conventional cell
Cell: a = 5.812 Å, c = 11.719 Å
Tl ×4 at 0.5000 0.0000 0.7500
Cu ×4 at 0.0000 0.5000 0.7500
Se ×8 at 0.2500 0.2138 0.3750
Volume 99.0 Å³ per formula unit, formation energy −29 kcal/mol
Same arrangement of atoms: BeSiN2, MnGeAs2, LiInTe2, LiSbN2

### TlCu5Se3
Space group P4_2/mnm (No. 136), 36 atoms in the conventional cell
Cell: a = 12.800 Å, c = 3.933 Å
Tl ×4 at 0.6056 0.6056 0.0000
Cu ×4 at 0.6816 0.3184 0.0000
Cu ×8 at 0.9174 0.7126 0.0000
Cu ×8 at 0.8948 0.5141 0.0000
Se ×4 at 0.8990 0.8990 0.0000
Se ×8 at 0.6747 0.1158 0.0000
Volume 161.1 Å³ per formula unit, formation energy −58 kcal/mol
Same arrangement of atoms: CsAg5Se3


Crystal structure (±3 kJ/mol per atom)

### TlCu4Se3
Space group Pnnm (No. 58), 32 atoms in the conventional cell
Cell: a = 12.317 Å, b = 12.718 Å, c = 3.890 Å
Tl ×4 at 0.8958 0.3724 0.0000; neighbours 8 Se at 3.28–3.47 Å
Cu ×4 at 0.5962 0.4605 0.0000; neighbours 4 Se at 2.37–2.69 Å, 1 Cu at 2.42 Å
Cu ×4 at 0.5901 0.2701 0.0000; neighbours 4 Se at 2.35–2.58 Å, 1 Cu at 2.42 Å
Cu ×4 at 0.8161 0.0776 0.0000; neighbours 4 Se at 2.42–2.65 Å
Cu ×4 at 0.8013 0.6732 0.0000; neighbours 4 Se at 2.44–2.60 Å
Se ×4 at 0.6185 0.0870 0.0000; neighbours 4 Cu at 2.35–2.44 Å, 4 Tl at 3.36–3.40 Å
Se ×4 at 0.1816 0.1308 0.0000; neighbours 6 Cu at 2.50–2.65 Å, 2 Tl at 3.28 Å
Se ×4 at 0.5922 0.6472 0.0000; neighbours 6 Cu at 2.37–2.69 Å, 2 Tl at 3.47 Å
Volume 152.3 Å³ per formula unit, formation energy -206 kJ/mol